Reactions of solids, 0 K (computed)

LiCl + NaBr = LiBr + NaCl   8 ± 3 kJ/mol
2 Li3N + Nd2O3 = 3 Li2O + 2 NdN   -270 ± 40 kJ/mol
CaTe + CdI2 = CaI2 + CdTe   -69 ± 14 kJ/mol